Crystal structures (computed, machine-learned potential, ±1.2 kcal/mol per atom)

### NaLa2Y2PS5O24
Space group P1 (No. 1), 105 atoms in the conventional cell
Cell: a = 9.006 Å, b = 9.034 Å, c = 23.453 Å, α = 88.93 °, β = 88.65 °, γ = 60.24 °
Na: neighbours 5 to 6 O at 2.19–2.95 Å
La: neighbours 7 to 8 O at 2.30–2.82 Å
Y: neighbours 6 to 7 O at 2.12–2.45 Å
P: neighbours 4 O at 1.51–1.56 Å
S: neighbours 4 O at 1.45–1.50 Å
O: neighbours 0 to 1 S at 1.45–1.50 Å, 0 to 1 Y at 2.12–2.45 Å, 0 to 1 Na at 2.19–2.95 Å, 0 to 1 P at 1.51–1.56 Å, 0 to 2 La at 2.30–2.82 Å
Volume 551.9 Å³ per formula unit, formation energy -2046 kcal/mol

### Mg2CuSi3
Space group R-3m (No. 166), 18 atoms in the conventional cell
Cell: a = 5.201 Å, c = 11.908 Å
Mg ×6 at 0.3333 0.6667 0.2945
Cu ×3 at 0.6667 0.3333 0.3333
Si ×9 at 0.8333 0.1667 0.1667
Volume 93.0 Å³ per formula unit, formation energy 11 kcal/mol

### MgTb4Rh
Space group F-43m (No. 216), 96 atoms in the conventional cell
Cell: a = 13.670 Å
Tb ×16 at 0.5967 0.4033 0.0967
Tb ×24 at 0.4381 0.7500 0.7500
Tb ×24 at 0.8142 0.5000 0.0000
Mg ×16 at 0.8295 0.6705 0.8295
Rh ×16 at 0.3913 0.6087 0.8913
Volume 159.7 Å³ per formula unit, formation energy -51 kcal/mol

### LiHoHg2
Space group Fm-3m (No. 225), 16 atoms in the conventional cell
Cell: a = 6.965 Å
Li ×4 at 0.0000 0.0000 0.0000
Ho ×4 at 0.5000 0.5000 0.5000
Hg ×8 at 0.2500 0.7500 0.7500
Volume 84.5 Å³ per formula unit, formation energy -50 kcal/mol

### Hg3Pb2CrO8
Space group P2_1/c (No. 14), 56 atoms in the conventional cell
Cell: a = 6.484 Å, b = 21.517 Å, c = 6.872 Å, β = 109.01 °
Cr ×4 at 0.9134 0.3891 0.6382
Hg ×4 at 0.9951 0.0560 0.6793
Hg ×4 at 0.1449 0.7205 0.9037
Hg ×4 at 0.5696 0.8616 0.3664
Pb ×4 at 0.5230 0.5244 0.2598
Pb ×4 at 0.6685 0.8004 0.9315
O ×4 at 0.8189 0.4591 0.5587
O ×4 at 0.2382 0.6422 0.2367
O ×4 at 0.6746 0.0417 0.5841
O ×4 at 0.8298 0.8951 0.7098
O ×4 at 0.0873 0.8447 0.0611
O ×4 at 0.4712 0.7844 0.4906
O ×4 at 0.1784 0.2261 0.7023
O ×4 at 0.3209 0.0666 0.7693
Volume 226.6 Å³ per formula unit, formation energy -345 kcal/mol

### ScZrOs2
Space group Fm-3m (No. 225), 16 atoms in the conventional cell
Cell: a = 6.449 Å
Zr ×4 at 0.5000 0.5000 0.0000
Sc ×4 at 0.0000 0.5000 0.0000
Os ×8 at 0.7500 0.2500 0.7500
Volume 67.1 Å³ per formula unit, formation energy -44 kcal/mol

### LiMg2Ir
Space group Fm-3m (No. 225), 16 atoms in the conventional cell
Cell: a = 6.305 Å
Li ×4 at 0.5000 0.0000 0.5000
Mg ×8 at 0.7500 0.7500 0.2500
Ir ×4 at 0.0000 0.0000 0.5000
Volume 62.7 Å³ per formula unit, formation energy -24 kcal/mol

### TmLuTl2
Space group Fm-3m (No. 225), 16 atoms in the conventional cell
Cell: a = 7.406 Å
Tm ×4 at 0.0000 0.0000 0.0000
Lu ×4 at 0.0000 0.0000 0.5000
Tl ×8 at 0.7500 0.2500 0.7500
Volume 101.6 Å³ per formula unit, formation energy -42 kcal/mol

Cu3H24C6P4N2O16
Space group P-1 (No. 2), 55 atoms in the conventional cell
Cell: a = 7.431 Å, b = 8.014 Å, c = 9.984 Å, α = 107.78 °, β = 103.85 °, γ = 106.58 °
Cu ×1 at 0.5000 0.5000 0.0000; neighbours 4 O at 1.95 Å
Cu ×2 at 0.6327 0.9194 0.9392; neighbours 4 O at 1.94–2.26 Å, 1 N at 2.00 Å
P ×2 at 0.4506 0.1066 0.7562; neighbours 3 O at 1.49–1.55 Å, 1 C at 1.83 Å
P ×2 at 0.8981 0.7261 0.8657; neighbours 3 O at 1.50–1.57 Å, 1 C at 1.82 Å
H ×2 at 0.7744 0.5467 0.2347; neighbours 1 O at 0.99 Å
H ×2 at 0.7622 0.3681 0.1004; neighbours 1 O at 0.98 Å
H ×2 at 0.0349 0.7957 0.4663; neighbours 1 O at 0.97 Å
H ×2 at 0.8442 0.8263 0.3978; neighbours 1 O at 0.98 Å
H ×2 at 0.6929 0.4357 0.7786; neighbours 1 O at 1.00 Å
H ×2 at 0.7992 0.1723 0.7927; neighbours 1 C at 1.09 Å
H ×2 at 0.6511 0.0346 0.5990; neighbours 1 C at 1.09 Å
H ×2 at 0.8631 0.7936 0.6401; neighbours 1 C at 1.09 Å
H ×2 at 0.9778 0.0007 0.8099; neighbours 1 C at 1.09 Å
H ×2 at 0.5132 0.6927 0.5114; neighbours 1 C at 1.09 Å
H ×2 at 0.4938 0.5860 0.6427; neighbours 1 C at 1.09 Å
H ×2 at 0.3525 0.7243 0.6148; neighbours 1 C at 1.09 Å
C ×2 at 0.6600 0.0537 0.7140; neighbours 2 H at 1.09 Å, 1 N at 1.48 Å, 1 P at 1.83 Å
C ×2 at 0.8571 0.8600 0.7513; neighbours 2 H at 1.09 Å, 1 N at 1.48 Å, 1 P at 1.82 Å
C ×2 at 0.4947 0.7100 0.6194; neighbours 3 H at 1.09 Å, 1 N at 1.48 Å
N ×2 at 0.6627 0.8813 0.7397; neighbours 3 C at 1.48 Å, 1 Cu at 2.00 Å
O ×2 at 0.4384 0.0325 0.8814; neighbours 1 P at 1.55 Å, 2 Cu at 1.95–1.98 Å
O ×2 at 0.6848 0.4413 0.1362; neighbours 2 H at 0.98 Å, 1 Cu at 1.95 Å
O ×2 at 0.8943 0.7269 0.4023; neighbours 2 H at 0.97 Å
O ×2 at 0.2638 0.0093 0.6192; neighbours 1 P at 1.49 Å
O ×2 at 0.5194 0.3240 0.8232; neighbours 1 P at 1.54 Å, 1 Cu at 1.96 Å
O ×2 at 0.7765 0.7577 0.9681; neighbours 1 P at 1.53 Å, 1 Cu at 1.94 Å
O ×2 at 0.1189 0.7872 0.9441; neighbours 1 P at 1.50 Å, 1 Cu at 2.26 Å
O ×2 at 0.8059 0.5104 0.7564; neighbours 1 H at 1.00 Å, 1 P at 1.57 Å
Volume 506.7 Å³ per formula unit, formation energy -1227 kcal/mol

MgPrSe3
Space group P-1 (No. 2), 10 atoms in the conventional cell
Cell: a = 5.494 Å, b = 7.375 Å, c = 7.667 Å, α = 63.02 °, β = 74.20 °, γ = 69.67 °
Pr ×2 at 0.8780 0.3901 0.3320; neighbours 7 Se at 2.92–3.17 Å
Mg ×2 at 0.6728 0.1354 0.0352; neighbours 5 Se at 2.56–2.91 Å
Se ×2 at 0.3177 0.5506 0.2981; neighbours 1 Mg at 2.56 Å, 3 Pr at 2.92–2.94 Å
Se ×2 at 0.1633 0.2023 0.0389; neighbours 3 Mg at 2.60–2.91 Å, 2 Pr at 2.97–3.05 Å
Se ×2 at 0.2873 0.9985 0.5912; neighbours 1 Se at 2.38 Å, 1 Mg at 2.62 Å, 2 Pr at 3.06–3.17 Å
Volume 128.6 Å³ per formula unit, formation energy -192 kcal/mol

Na2Ta3S6
Space group R32 (No. 155), 66 atoms in the conventional cell
Cell: a = 5.787 Å, c = 43.080 Å
Na ×6 at 0.6667 0.3333 0.4169; neighbours 6 S at 2.80 Å
Na ×6 at 0.0000 0.0000 0.4169; neighbours 6 S at 2.80 Å
Ta ×6 at 0.3333 0.6667 0.3334; neighbours 6 S at 2.47 Å
Ta ×3 at 0.3333 0.6667 0.6667; neighbours 6 S at 2.48 Å
Ta ×9 at 0.6664 0.6664 0.5000; neighbours 6 S at 2.47 Å
S ×18 at 0.6655 0.9986 0.3694; neighbours 3 Ta at 2.47 Å, 2 Na at 2.82 Å
S ×18 at 0.6654 0.9986 0.4640; neighbours 3 Ta at 2.47 Å, 2 Na at 2.80 Å
Volume 208.2 Å³ per formula unit, formation energy -349 kcal/mol